## Crystal structure (calculated, machine-learned potential, ±0.7 kcal/mol per atom)

Li3FeCPO7
Space group P2_1 (No. 4), 26 atoms in the conventional cell
Cell: a = 4.949 Å, b = 6.472 Å, c = 8.300 Å, β = 91.70 °
Li ×2 at 0.4699 0.4871 0.4978
Li ×2 at 0.0893 0.7729 0.6699
Li ×2 at 0.0606 0.6137 0.0197
Fe ×2 at 0.4655 0.2536 0.7793
P ×2 at 0.5493 0.7526 0.8291
C ×2 at 0.9749 0.2588 0.6309
O ×2 at 0.1597 0.2755 0.5271
O ×2 at 0.7259 0.2475 0.5806
O ×2 at 0.4294 0.9377 0.7341
O ×2 at 0.4579 0.5651 0.7286
O ×2 at 0.0339 0.2519 0.7816
O ×2 at 0.8551 0.7719 0.8552
O ×2 at 0.4137 0.7355 0.9933
Volume 132.9 Å³ per formula unit, formation energy -665 kcal/mol